Crystal structures of HfCo (calculated, ±7 meV/atom)

A) Cmcm, 31.5 Å³ per formula unit, relative energy 39 meV/atom; a = 3.160 Å, b = 9.573 Å, c = 4.171 Å
   Hf (0.000, 0.642, 0.250): 7 Co at 2.62–2.68 Å, 10 Hf at 3.16–4.17 Å
   Co (0.000, 0.915, 0.250): 7 Hf at 2.62–2.68 Å, 4 Co at 2.64–3.16 Å
B) Pm-3m, 31.4 Å³ per formula unit, relative energy 0 meV/atom; a = 3.155 Å
   Hf (0.000, 0.000, 0.000): 8 Co at 2.73 Å, 6 Hf at 3.15 Å
   Co (0.500, 0.500, 0.500): 8 Hf at 2.73 Å, 6 Co at 3.15 Å


Crystal structures of HfCo3B2 (±0.9 kcal/mol)

A) R-3m, 60.7 Å³ per formula unit, energy above the lowest 0.0 kcal/mol
   Hf: 12 Co at 2.72–2.84 Å, 2 Hf at 2.99 Å, 6 B at 3.16 Å
   Hf: 6 B at 2.61 Å, 12 Co at 2.72–3.00 Å, 2 Hf at 2.99–3.09 Å
   Co: 4 B at 2.21 Å, 6 Co at 2.43–2.76 Å, 4 Hf at 2.82–2.84 Å
   Co: 4 B at 2.04 Å, 5 Co at 2.43–2.76 Å, 4 Hf at 2.72–3.00 Å
   B: 6 Co at 2.04–2.21 Å, 3 Hf at 2.61–3.16 Å
B) P6/mmm, 61.3 Å³ per formula unit, energy above the lowest 1.9 kcal/mol
   Hf: 6 B at 2.78 Å, 12 Co at 2.85 Å, 2 Hf at 3.06 Å
   Co: 4 B at 2.07 Å, 6 Co at 2.41–3.06 Å, 4 Hf at 2.85 Å
   B: 6 Co at 2.07 Å, 3 Hf at 2.78 Å


Crystal structures of HfCoSn (±1.9 kJ/mol)

a) P-62m, 52.4 Å³ per formula unit, relative energy 42.3 kJ/mol; a = 6.528 Å, c = 4.261 Å
   Hf (0.463, 0.000, 0.500): 6 Sn at 2.85–3.50 Å, 6 Co at 2.90–3.38 Å, 6 Hf at 3.29–4.26 Å
   Co (0.765, 0.000, 0.000): 4 Sn at 2.56–2.62 Å, 2 Co at 2.65 Å, 6 Hf at 2.90–3.38 Å
   Sn (0.333, 0.667, 0.000): 3 Co at 2.56 Å, 6 Hf at 2.85 Å
   Sn (0.000, 0.000, 0.500): 6 Co at 2.62 Å, 6 Hf at 3.02–3.50 Å
b) P-62c, 51.0 Å³ per formula unit, relative energy 0.0 kJ/mol; a = 7.057 Å, c = 7.101 Å
   Hf (0.011, 0.402, 0.750): 5 Co at 2.71–2.90 Å, 6 Sn at 2.96–3.08 Å, 6 Hf at 3.55–3.85 Å
   Co (0.333, 0.667, 0.468): 3 Sn at 2.62 Å, 6 Hf at 2.71–2.90 Å, 1 Co at 3.09 Å
   Co (0.000, 0.000, 0.750): 6 Sn at 2.59 Å, 3 Hf at 2.80 Å
   Sn (0.268, 0.268, 0.500): 4 Co at 2.59–2.62 Å, 6 Hf at 2.96–3.08 Å, 2 Sn at 3.28 Å


Crystal structures of HfCu2In (±0.6 kcal/mol)

1) Fm-3m, 63.1 Å³ per formula unit, relative energy 0.0 kcal/mol
   Hf: 8 Cu at 2.74 Å, 6 In at 3.16 Å
   In: 8 Cu at 2.74 Å, 6 Hf at 3.16 Å
   Cu: 4 In at 2.74 Å, 4 Hf at 2.74 Å, 6 Cu at 3.16 Å
2) P4/mmm, 65.4 Å³ per formula unit, relative energy 16.2 kcal/mol
   Hf: 8 Cu at 2.80 Å, 4 Hf at 3.09 Å, 2 In at 3.41 Å
   In: 8 Cu at 2.75 Å, 4 In at 3.09 Å, 2 Hf at 3.41 Å
   Cu: 4 In at 2.75 Å, 4 Hf at 2.80 Å, 4 Cu at 3.09 Å